## Polymorphs of Ba2TiO4 (calculated, ±5 kJ/mol)

a) P4/mmm, 134.9 Å³ per formula unit, relative energy 87.3 kJ/mol; a = 3.922 Å, c = 8.766 Å
   Ba: 8 O at 2.76 Å
   Ti: 6 O at 1.96 Å
   O: 1 to 2 Ti at 1.96 Å, 4 Ba at 2.76 Å
b) P2_1/c, 122.2 Å³ per formula unit, relative energy 0.0 kJ/mol; a = 6.112 Å, b = 7.643 Å, c = 11.782 Å, β = 117.3 °
   Ba: 8 to 9 O at 2.55–3.63 Å
   Ti: 4 O at 1.79–1.83 Å
   O: 1 Ti at 1.79–1.83 Å, 3 to 5 Ba at 2.55–3.63 Å
c) Pna2_1, 122.0 Å³ per formula unit, relative energy 0.3 kJ/mol; a = 22.895 Å, b = 10.511 Å, c = 6.082 Å
   Ba: 8 to 10 O at 2.54–3.62 Å
   Ti: 4 O at 1.79–1.83 Å
   O: 1 Ti at 1.79–1.83 Å, 3 to 5 Ba at 2.54–3.62 Å

* * *

## Polymorphs of Ba2UP2O10 (±7 meV/atom)

A) P-1, 231.9 Å³ per formula unit, energy above the lowest 0 meV/atom
   Ba: 10 to 11 O at 2.61–3.64 Å
   U: 7 O at 1.80–2.51 Å
   P: 4 O at 1.51–1.57 Å
   O: 0 to 1 P at 1.51–1.57 Å, 2 to 3 Ba at 2.61–3.64 Å, 0 to 1 U at 1.80–2.51 Å

B) C2/m, 229.7 Å³ per formula unit, energy above the lowest 4 meV/atom
   Ba: 11 O at 2.65–3.26 Å
   U: 6 O at 1.79–2.30 Å
   P: 4 O at 1.51–1.56 Å
   O: 0 to 1 U at 1.79–2.30 Å, 2 to 3 Ba at 2.65–3.26 Å, 0 to 1 P at 1.51–1.56 Å